# Reaction energies between solids at 0 K (computed, from a machine-learned potential)

3 ZnO + Nd2Se3 → 3 ZnSe + Nd2O3
Formation energies (eV): ZnO -3.652; Nd2Se3 -11.027; ZnSe -1.846; Nd2O3 -18.724.
ΔE = 3×(-1.846) + 1×(-18.724) − 3×(-3.652) − 1×(-11.027) ≈ -2.28 ± 0.3 eV

2 AgCl + MgSe → Ag2Se + MgCl2
Formation energies (eV): AgCl -1.321; MgSe -3.044; Ag2Se -0.429; MgCl2 -6.670.
ΔE = 1×(-0.429) + 1×(-6.670) − 2×(-1.321) − 1×(-3.044) ≈ -1.41 ± 0.18 eV

2 ZnCl2 + ZrBr4 → 2 ZnBr2 + ZrCl4
Formation energies (eV): ZnCl2 -4.35; ZrBr4 -7.22; ZnBr2 -3.32; ZrCl4 -10.24.
ΔE = 2×(-3.32) + 1×(-10.24) − 2×(-4.35) − 1×(-7.22) = -0.96 ± 0.08 eV

4 GdN + 3 ZrTe2 → 2 Gd2Te3 + Zr3N4
Formation energies (eV): GdN -3.496; ZrTe2 -3.079; Gd2Te3 -8.194; Zr3N4 -11.784.
ΔE = 2×(-8.194) + 1×(-11.784) − 4×(-3.496) − 3×(-3.079) ≈ -4.95 ± 0.6 eV

CaO + BaBr2 → CaBr2 + BaO
Formation energies (eV): CaO -6.58; BaBr2 -7.75; CaBr2 -6.96; BaO -5.73.
ΔE = 1×(-6.96) + 1×(-5.73) − 1×(-6.58) − 1×(-7.75) = 1.64 ± 0.08 eV

2 AgBr + ZnI2 → 2 AgI + ZnBr2
Formation energies (eV): AgBr -0.974; ZnI2 -2.251; AgI -0.646; ZnBr2 -3.321.
ΔE = 2×(-0.646) + 1×(-3.321) − 2×(-0.974) − 1×(-2.251) ≈ -0.41 ± 0.05 eV

2 GaBr3 + Gd2O3 → Ga2O3 + 2 GdBr3
Formation energies (eV): GaBr3 -3.87; Gd2O3 -19.06; Ga2O3 -11.39; GdBr3 -8.40.
ΔE = 1×(-11.39) + 2×(-8.40) − 2×(-3.87) − 1×(-19.06) = -1.39 ± 0.2 eV

3 MgS + Al2Te3 → 3 MgTe + Al2S3
Formation energies (eV): MgS -3.491; Al2Te3 -2.827; MgTe -2.151; Al2S3 -6.615.
ΔE = 3×(-2.151) + 1×(-6.615) − 3×(-3.491) − 1×(-2.827) ≈ 0.23 ± 0.3 eV

3 ZnO + Rb2O ⟶ Rb2Zn3O4   -22 ± 3 kcal/mol
Y2O3 + BeO ⟶ BeY2O4   5 ± 3 kcal/mol
Na2Se + 2 MnSe ⟶ Na2Mn2Se3   -7 ± 5 kcal/mol
3 SnS + BaS ⟶ BaSn3S4   4 ± 4 kcal/mol
AlF3 + 3 AgF ⟶ Ag3AlF6   9 ± 1.7 kcal/mol
AlF3 + TlF ⟶ TlAlF4   -7 ± 1 kcal/mol
Tl2Te + Ho2Te3 ⟶ 2 HoTlTe2   -12 ± 6 kcal/mol
2 GeO2 + Sc2O3 ⟶ Sc2Ge2O7   -9 ± 4 kcal/mol
5 MnO2 + 2 Li2O ⟶ Li4Mn5O12   -83 ± 8 kcal/mol
In2Se3 + K2Se ⟶ 2 KInSe2   -34 ± 6 kcal/mol